Relaxed crystal structures (calculated, machine-learned potential, ±1.2 kcal/mol per atom)

### Ag2Mg3Si4O14
Space group C2/c (No. 15), 92 atoms in the conventional cell
Cell: a = 17.296 Å, b = 7.631 Å, c = 10.086 Å, β = 124.63 °
Mg ×8 at 0.6685 0.3872 0.8738; neighbours 5 O at 1.96–2.22 Å
Mg ×4 at 0.5000 0.8919 0.2500; neighbours 4 O at 1.97 Å
Si ×8 at 0.3113 0.2613 0.2973; neighbours 4 O at 1.59–1.64 Å
Si ×8 at 0.8813 0.6074 0.8902; neighbours 4 O at 1.62–1.64 Å
Ag ×4 at 0.5000 0.2743 0.2500; neighbours 6 O at 1.95–2.73 Å
Ag ×4 at 0.5000 0.5000 0.0000; neighbours 6 O at 1.95–2.64 Å
O ×8 at 0.5779 0.2258 0.6905; neighbours 1 Si at 1.62 Å, 2 Mg at 1.97–2.02 Å, 1 Ag at 2.64 Å
O ×8 at 0.4298 0.5387 0.5953; neighbours 2 Ag at 1.95 Å, 1 Mg at 2.22 Å
O ×8 at 0.5493 0.9254 0.9172; neighbours 1 Si at 1.62 Å, 1 Mg at 1.97 Å, 1 Ag at 2.06 Å
O ×8 at 0.6243 0.5785 0.6977; neighbours 1 Si at 1.64 Å, 2 Ag at 2.02–2.73 Å, 1 Mg at 2.08 Å
O ×8 at 0.2895 0.8021 0.3692; neighbours 2 Si at 1.62 Å
O ×8 at 0.6484 0.9257 0.7140; neighbours 2 Si at 1.62–1.64 Å
O ×8 at 0.2030 0.7437 0.0608; neighbours 1 Si at 1.59 Å, 2 Mg at 1.96–2.17 Å
Volume 273.9 Å³ per formula unit, formation energy -1277 kcal/mol

### Y15C19
Space group P4/mnc (No. 128), 68 atoms in the conventional cell
Cell: a = 8.131 Å, c = 15.430 Å
Y ×8 at 0.7034 0.9069 0.5000; neighbours 6 C at 2.50–2.65 Å, 12 Y at 3.48–3.70 Å
Y ×16 at 0.7851 0.5979 0.6502; neighbours 8 C at 2.32–3.17 Å, 12 Y at 3.36–4.73 Å
Y ×4 at 0.0000 0.0000 0.3306; neighbours 6 C at 2.58–2.61 Å, 12 Y at 3.64–3.72 Å
Y ×2 at 0.5000 0.5000 0.5000; neighbours 6 C at 2.53–2.60 Å, 12 Y at 3.37–3.70 Å
C ×8 at 0.6024 0.1971 0.5000; neighbours 6 Y at 2.32–2.63 Å
C ×16 at 0.6971 0.9042 0.6720; neighbours 1 C at 1.34 Å, 6 Y at 2.58–3.17 Å
C ×8 at 0.6507 0.8493 0.7500; neighbours 2 C at 1.34 Å, 4 Y at 2.59–2.78 Å
C ×4 at 0.5000 0.5000 0.6637; neighbours 6 Y at 2.46–2.58 Å
C ×2 at 0.5000 0.5000 0.0000; neighbours 6 Y at 2.53–2.61 Å
Volume 510.0 Å³ per formula unit, formation energy -374 kcal/mol

### Ba4Ti13O30
Space group Cmce (No. 64), 188 atoms in the conventional cell
Cell: a = 17.010 Å, b = 9.819 Å, c = 14.007 Å
Ba ×16 at 0.6469 0.6679 0.4099; neighbours 11 O at 2.70–3.21 Å
Ti ×8 at 0.8165 0.5000 0.5000; neighbours 6 O at 1.86–2.09 Å
Ti ×4 at 0.5000 0.0000 0.5000; neighbours 6 O at 1.93–1.97 Å
Ti ×16 at 0.8244 0.8231 0.3353; neighbours 6 O at 1.85–2.04 Å
Ti ×16 at 0.9081 0.5550 0.3184; neighbours 6 O at 1.78–2.14 Å
Ti ×8 at 0.0000 0.8365 0.3478; neighbours 6 O at 1.81–2.12 Å
O ×16 at 0.7451 0.8947 0.0686; neighbours 2 Ti at 1.86–1.92 Å, 3 Ba at 2.85–3.17 Å
O ×16 at 0.8283 0.6438 0.4054; neighbours 3 Ti at 1.95–2.02 Å, 2 Ba at 3.09–3.21 Å
O ×8 at 0.0000 0.6404 0.4040; neighbours 4 Ti at 1.93–2.14 Å
O ×16 at 0.5873 0.9236 0.4243; neighbours 3 Ti at 1.97–2.09 Å, 1 Ba at 2.72 Å
O ×8 at 0.7500 0.7585 0.2500; neighbours 2 Ti at 1.85 Å, 2 Ba at 2.98 Å
O ×16 at 0.6605 0.4869 0.2654; neighbours 2 Ti at 1.78–1.90 Å, 1 Ba at 2.70 Å
O ×16 at 0.5869 0.7347 0.2338; neighbours 3 Ti at 1.91–2.12 Å, 1 Ba at 2.75 Å
O ×16 at 0.9157 0.8922 0.4166; neighbours 2 Ti at 1.81–2.04 Å, 2 Ba at 2.72–2.91 Å
O ×8 at 0.5000 0.9832 0.2490; neighbours 3 Ti at 1.97 Å
Volume 584.8 Å³ per formula unit, formation energy -3654 kcal/mol

### Sc2Cr4Si5
Space group Ibam (No. 72), 44 atoms in the conventional cell
Cell: a = 7.549 Å, b = 16.102 Å, c = 4.909 Å
Sc ×8 at 0.3807 0.6420 0.0000; neighbours 7 Si at 2.61–2.77 Å, 8 Cr at 2.95–3.44 Å, 2 Sc at 3.04 Å
Cr ×8 at 0.0000 0.6907 0.7500; neighbours 4 Cr at 2.45–3.04 Å, 6 Si at 2.45–2.55 Å, 4 Sc at 3.09–3.22 Å
Cr ×8 at 0.2537 0.9377 0.0000; neighbours 7 Si at 2.40–2.77 Å, 4 Sc at 2.95–3.44 Å, 4 Cr at 3.04–3.17 Å
Si ×4 at 0.5000 0.5000 0.2500; neighbours 2 Si at 2.45 Å, 4 Cr at 2.49 Å, 4 Sc at 2.75 Å
Si ×8 at 0.7928 0.7890 0.5000; neighbours 5 Cr at 2.42–2.55 Å, 4 Sc at 2.70–2.77 Å
Si ×8 at 0.0774 0.5638 0.0000; neighbours 1 Si at 2.36 Å, 6 Cr at 2.40–2.77 Å, 1 Sc at 2.61 Å
Volume 149.2 Å³ per formula unit, formation energy -136 kcal/mol

### AlSb3F15
Space group P2_1 (No. 4), 38 atoms in the conventional cell
Cell: a = 5.717 Å, b = 9.004 Å, c = 11.009 Å, β = 94.70 °
Al ×2 at 0.4744 0.7803 0.4044; neighbours 5 F at 1.72–1.80 Å
Sb ×2 at 0.1185 0.4078 0.9715; neighbours 6 F at 1.86–1.92 Å
Sb ×2 at 0.5040 0.5981 0.7224; neighbours 4 F at 1.87–2.23 Å
Sb ×2 at 0.9580 0.5131 0.3073; neighbours 5 F at 1.87–2.25 Å
F ×2 at 0.4529 0.8627 0.2547; neighbours 1 Al at 1.80 Å, 1 Sb at 2.15 Å
F ×2 at 0.3199 0.9087 0.7452; neighbours 1 Sb at 1.89 Å
F ×2 at 0.4644 0.7434 0.5585; neighbours 1 Al at 1.73 Å, 1 Sb at 2.23 Å
F ×2 at 0.8828 0.3007 0.0380; neighbours 1 Sb at 1.86 Å
F ×2 at 0.1215 0.2860 0.8335; neighbours 1 Sb at 1.87 Å
F ×2 at 0.9605 0.4580 0.4707; neighbours 1 Sb at 1.87 Å
F ×2 at 0.3594 0.5299 0.9129; neighbours 1 Sb at 1.91 Å
F ×2 at 0.2419 0.6607 0.3627; neighbours 1 Al at 1.74 Å, 1 Sb at 2.15 Å
F ×2 at 0.1147 0.5393 0.1086; neighbours 1 Sb at 1.92 Å
F ×2 at 0.1058 0.0294 0.1122; neighbours 1 Sb at 1.87 Å
F ×2 at 0.2698 0.1877 0.6168; neighbours 1 Al at 1.72 Å, 1 Sb at 2.25 Å
F ×2 at 0.8198 0.0732 0.3132; neighbours 1 Sb at 1.87 Å
F ×2 at 0.6448 0.7967 0.9458; neighbours 1 Sb at 1.86 Å
F ×2 at 0.8376 0.8525 0.7106; neighbours 1 Sb at 1.88 Å
F ×2 at 0.4795 0.9717 0.4415; neighbours 1 Al at 1.77 Å, 1 Sb at 2.14 Å
Volume 282.4 Å³ per formula unit, formation energy -1127 kcal/mol

### AgZn2P3O19
Space group P1 (No. 1), 50 atoms in the conventional cell
Cell: a = 8.559 Å, b = 8.727 Å, c = 10.702 Å, α = 103.05 °, β = 97.43 °, γ = 104.68 °
Zn ×1 at 0.0390 0.2750 0.5590; neighbours 4 O at 1.89–2.00 Å
Zn ×1 at 0.9614 0.7229 0.4411; neighbours 4 O at 1.89–2.00 Å
Zn ×1 at 0.5002 0.4991 0.5000; neighbours 4 O at 1.93–2.25 Å
Zn ×1 at 0.0002 0.9989 1.0000; neighbours 6 O at 2.02–2.32 Å
Ag ×1 at 0.3516 0.8126 0.6484; neighbours 2 O at 2.19 Å
Ag ×1 at 0.6490 0.1856 0.3511; neighbours 2 O at 2.19 Å
P ×1 at 0.7495 0.8043 0.7404; neighbours 4 O at 1.48–1.59 Å
P ×1 at 0.2511 0.1938 0.2595; neighbours 4 O at 1.48–1.59 Å
P ×1 at 0.7943 0.5024 0.6094; neighbours 4 O at 1.48–1.62 Å
P ×1 at 0.2061 0.4956 0.3906; neighbours 4 O at 1.48–1.62 Å
P ×1 at 0.9445 0.0097 0.2970; neighbours 4 O at 1.49–1.64 Å
P ×1 at 0.0562 0.9884 0.7030; neighbours 4 O at 1.49–1.64 Å
O ×1 at 0.4394 0.5131 0.1249; neighbours 1 O at 1.21 Å
O ×1 at 0.5577 0.4935 0.8738; neighbours 1 O at 1.21 Å
O ×1 at 0.5763 0.7332 0.6620; neighbours 1 P at 1.50 Å, 1 Ag at 2.20 Å, 1 Zn at 2.25 Å
O ×1 at 0.4243 0.2650 0.3378; neighbours 1 P at 1.50 Å, 1 Ag at 2.20 Å, 1 Zn at 2.25 Å
O ×1 at 0.5803 0.5741 0.1830; neighbours 1 O at 1.21 Å
O ×1 at 0.4169 0.4350 0.8150; neighbours 1 O at 1.21 Å
O ×1 at 0.1144 0.8620 0.6088; neighbours 1 P at 1.55 Å, 1 Zn at 2.00 Å, 1 Ag at 2.19 Å
O ×1 at 0.8860 0.1361 0.3912; neighbours 1 P at 1.55 Å, 1 Zn at 2.00 Å, 1 Ag at 2.19 Å
O ×1 at 0.7260 0.2140 0.7858; neighbours 1 O at 1.20 Å
O ×1 at 0.2736 0.7860 0.2157; neighbours 1 O at 1.20 Å
O ×1 at 0.0873 0.5394 0.8987; neighbours 1 O at 1.25 Å
O ×1 at 0.9130 0.4583 0.1016; neighbours 1 O at 1.25 Å
O ×1 at 0.5577 0.2079 0.0541; neighbours 1 O at 1.21 Å
O ×1 at 0.4416 0.8034 0.9456; neighbours 1 O at 1.21 Å
O ×1 at 0.4659 0.1562 0.9487; neighbours 1 O at 1.21 Å
O ×1 at 0.5317 0.8559 0.0517; neighbours 1 O at 1.21 Å
O ×1 at 0.9305 0.4300 0.6354; neighbours 1 P at 1.48 Å, 1 Zn at 1.92 Å
O ×1 at 0.0698 0.5679 0.3646; neighbours 1 P at 1.48 Å, 1 Zn at 1.92 Å
O ×1 at 0.7754 0.8986 0.8790; neighbours 1 P at 1.48 Å, 1 Zn at 2.03 Å
O ×1 at 0.2251 0.0994 0.1210; neighbours 1 P at 1.48 Å, 1 Zn at 2.03 Å
O ×1 at 0.6218 0.3925 0.5985; neighbours 1 P at 1.52 Å, 1 Zn at 1.93 Å
O ×1 at 0.3786 0.6057 0.4017; neighbours 1 P at 1.52 Å, 1 Zn at 1.93 Å
O ×1 at 0.6132 0.1197 0.7023; neighbours 1 O at 1.20 Å
O ×1 at 0.3872 0.8790 0.2992; neighbours 1 O at 1.20 Å
O ×1 at 0.7841 0.5724 0.4902; neighbours 1 P at 1.54 Å, 1 Zn at 1.95 Å
O ×1 at 0.2163 0.4254 0.5097; neighbours 1 P at 1.54 Å, 1 Zn at 1.95 Å
O ×1 at 0.9061 0.8464 0.3269; neighbours 1 P at 1.50 Å, 1 Zn at 1.89 Å
O ×1 at 0.0948 0.1518 0.6733; neighbours 1 P at 1.50 Å, 1 Zn at 1.89 Å
O ×1 at 0.8931 0.0065 0.1575; neighbours 1 P at 1.49 Å, 1 Zn at 2.02 Å
O ×1 at 0.1074 0.9913 0.8425; neighbours 1 P at 1.49 Å, 1 Zn at 2.02 Å
O ×1 at 0.8552 0.9131 0.6623; neighbours 2 P at 1.59–1.64 Å
O ×1 at 0.1454 0.0852 0.3377; neighbours 2 P at 1.59–1.64 Å
O ×1 at 0.0128 0.2695 0.0083; neighbours 1 O at 1.28 Å, 1 Zn at 2.32 Å
O ×1 at 0.9872 0.7282 0.9918; neighbours 1 O at 1.28 Å, 1 Zn at 2.32 Å
O ×1 at 0.1041 0.6897 0.9408; neighbours 2 O at 1.25–1.28 Å
O ×1 at 0.8962 0.3081 0.0597; neighbours 2 O at 1.25–1.28 Å
O ×1 at 0.8297 0.6576 0.7355; neighbours 2 P at 1.59–1.62 Å
O ×1 at 0.1709 0.3406 0.2643; neighbours 2 P at 1.59–1.62 Å
Volume 369.2 Å³ per formula unit, formation energy -753 kcal/mol

### Nd2MnAs2O
Space group Amm2 (No. 38), 12 atoms in the conventional cell
Cell: a = 4.190 Å, b = 3.697 Å, c = 18.916 Å
Nd ×2 at 0.5000 0.0000 0.6219; neighbours 2 O at 2.31 Å, 4 As at 3.07 Å, 2 Mn at 3.71 Å
Nd ×2 at 0.5000 0.5000 0.8083; neighbours 1 O at 2.14 Å, 4 As at 2.95 Å, 2 Mn at 3.56 Å
Mn ×2 at 0.0000 0.0000 0.4603; neighbours 4 As at 2.57–2.66 Å, 4 Nd at 3.56–3.71 Å, 2 Mn at 3.70 Å
As ×2 at 0.0000 0.0000 0.8592; neighbours 2 Mn at 2.66 Å, 4 Nd at 2.95 Å
As ×2 at 0.0000 0.5000 0.5546; neighbours 2 Mn at 2.57 Å, 4 Nd at 3.07 Å
O ×2 at 0.5000 0.5000 0.6952; neighbours 3 Nd at 2.14–2.31 Å
Volume 146.5 Å³ per formula unit, formation energy -216 kcal/mol

### SrAl2Cl8
Space group I4_1/acd (No. 142), 88 atoms in the conventional cell, origin choice 2
Cell: a = 11.262 Å, c = 20.448 Å
Sr ×8 at 0.0000 0.7500 0.3750; neighbours 8 Cl at 3.00–3.07 Å
Al ×16 at 0.4640 0.5000 0.2500; neighbours 4 Cl at 2.13 Å
Cl ×32 at 0.4307 0.0044 0.1634; neighbours 1 Al at 2.13 Å, 1 Sr at 3.07 Å
Cl ×32 at 0.6414 0.1564 0.2620; neighbours 1 Al at 2.14 Å, 1 Sr at 3.00 Å
Volume 324.2 Å³ per formula unit, formation energy -545 kcal/mol